Crystal structures (calculated, machine-learned potential, ±3 kJ/mol per atom)

### Sr5I2O12
Space group R-3c (No. 167), 342 atoms in the conventional cell
Cell: a = 9.981 Å, c = 56.627 Å
Sr ×36; neighbours 10 O at 2.56–3.20 Å
Sr ×36; neighbours 8 O at 2.46–2.76 Å
Sr ×12; neighbours 9 O at 2.48–2.76 Å
Sr ×6; neighbours 6 O at 2.42 Å
I ×18; neighbours 6 O at 1.85–1.91 Å
I ×12; neighbours 6 O at 1.86–1.89 Å
I ×6; neighbours 6 O at 1.88 Å
O ×36; neighbours 1 I at 1.91 Å, 4 Sr at 2.42–2.76 Å
O ×36; neighbours 1 I at 1.88 Å, 4 Sr at 2.55–2.80 Å
O ×36; neighbours 1 I at 1.86 Å, 3 Sr at 2.54–2.63 Å
O ×36; neighbours 1 I at 1.89 Å, 5 Sr at 2.52–3.20 Å
O ×36; neighbours 1 I at 1.85 Å, 3 Sr at 2.46–2.76 Å
O ×36; neighbours 1 I at 1.87 Å, 3 Sr at 2.48–2.71 Å
Volume 271.4 Å³ per formula unit, formation energy -3992 kJ/mol

---

### SrI2O6
Space group C2/c (No. 15), 36 atoms in the conventional cell
Cell: a = 11.964 Å, b = 7.873 Å, c = 7.982 Å, β = 127.42 °
Sr ×4; neighbours 10 O at 2.61–3.04 Å
I ×8; neighbours 3 O at 1.80 Å
O ×8; neighbours 1 I at 1.81 Å, 1 Sr at 2.63 Å
O ×8; neighbours 1 I at 1.81 Å, 2 Sr at 2.65–3.04 Å
O ×8; neighbours 1 I at 1.80 Å, 2 Sr at 2.61–2.75 Å
Volume 149.3 Å³ per formula unit, formation energy -1030 kJ/mol

---

### TaI2O
Space group C2/m (No. 12), 16 atoms in the conventional cell
Cell: a = 15.262 Å, b = 3.858 Å, c = 7.439 Å, β = 105.51 °
Ta ×4; neighbours 2 O at 1.93 Å, 4 I at 2.76–2.88 Å
I ×4; neighbours 2 Ta at 2.87 Å
I ×4; neighbours 2 Ta at 2.76 Å
O ×4; neighbours 2 Ta at 1.93 Å
Volume 105.5 Å³ per formula unit, formation energy -561 kJ/mol

---

### Ta4Te9I4O
Space group C2/c (No. 15), 72 atoms in the conventional cell
Cell: a = 21.682 Å, b = 6.154 Å, c = 20.042 Å, β = 122.11 °
Ta ×8; neighbours 1 O at 2.14 Å, 1 I at 2.79 Å, 5 Te at 2.80–2.88 Å
Ta ×8; neighbours 1 O at 1.97 Å, 5 Te at 2.77–3.12 Å, 1 I at 2.78 Å
Te ×8; neighbours 1 Te at 2.71 Å, 2 Ta at 2.77–2.88 Å
Te ×8; neighbours 1 Te at 2.71 Å, 2 Ta at 2.81–2.89 Å
Te ×8; neighbours 1 Te at 2.71 Å, 2 Ta at 2.80–2.90 Å
Te ×8; neighbours 1 Te at 2.71 Å, 2 Ta at 2.77–2.87 Å
Te ×4; neighbours 4 Ta at 2.87–3.12 Å
I ×8; neighbours 1 Ta at 2.79 Å
I ×8; neighbours 1 Ta at 2.78 Å
O ×4; neighbours 4 Ta at 1.97–2.14 Å
Volume 566.3 Å³ per formula unit, formation energy -1031 kJ/mol

---

### TbI3O9
Space group P2_1/c (No. 14), 52 atoms in the conventional cell
Cell: a = 8.701 Å, b = 5.890 Å, c = 16.431 Å, β = 114.73 °
Tb ×4; neighbours 9 O at 2.32–2.99 Å
I ×4; neighbours 4 O at 1.81–2.36 Å
I ×4; neighbours 3 O at 1.81 Å
I ×4; neighbours 3 O at 1.81–1.82 Å
O ×4; neighbours 1 I at 1.81 Å
O ×4; neighbours 1 I at 1.81 Å, 2 Tb at 2.36–2.99 Å
O ×4; neighbours 1 I at 1.81 Å, 1 Tb at 2.40 Å
O ×4; neighbours 1 I at 1.82 Å, 1 Tb at 2.38 Å
O ×4; neighbours 1 I at 1.82 Å, 1 Tb at 2.37 Å
O ×4; neighbours 2 I at 1.83–2.36 Å
O ×4; neighbours 1 I at 1.84 Å, 2 Tb at 2.32–2.62 Å
O ×4; neighbours 1 I at 1.82 Å, 1 Tb at 2.39 Å
O ×4; neighbours 1 I at 1.81 Å, 1 Tb at 2.41 Å
Volume 191.2 Å³ per formula unit, formation energy -1387 kJ/mol

---

### TbI3O9
Space group P1 (No. 1), 26 atoms in the conventional cell
Cell: a = 5.668 Å, b = 6.633 Å, c = 11.124 Å, α = 95.84 °, β = 94.73 °, γ = 91.18 °
Tb ×1; neighbours 8 O at 2.31–2.53 Å
Tb ×1; neighbours 8 O at 2.31–2.53 Å
I ×1; neighbours 3 O at 1.80–1.83 Å
I ×1; neighbours 4 O at 1.80–2.39 Å
I ×1; neighbours 3 O at 1.78–1.82 Å
I ×1; neighbours 3 O at 1.79–1.81 Å
I ×1; neighbours 3 O at 1.80–1.82 Å
I ×1; neighbours 3 O at 1.80–1.82 Å
O ×1; neighbours 1 I at 1.81 Å, 1 Tb at 2.53 Å
O ×1; neighbours 1 I at 1.81 Å, 1 Tb at 2.47 Å
O ×1; neighbours 1 I at 1.80 Å, 1 Tb at 2.37 Å
O ×1; neighbours 1 I at 1.82 Å, 1 Tb at 2.34 Å
O ×1; neighbours 1 I at 1.81 Å, 1 Tb at 2.31 Å
O ×1; neighbours 1 I at 1.78 Å, 1 Tb at 2.33 Å
O ×1; neighbours 1 I at 1.82 Å
O ×1; neighbours 1 I at 1.79 Å, 1 Tb at 2.31 Å
O ×1; neighbours 2 I at 1.82–2.39 Å
O ×1; neighbours 1 I at 1.82 Å, 1 Tb at 2.53 Å
O ×1; neighbours 1 I at 1.80 Å, 1 Tb at 2.46 Å
O ×1; neighbours 1 I at 1.81 Å, 1 Tb at 2.36 Å
O ×1; neighbours 1 I at 1.84 Å, 1 Tb at 2.33 Å
O ×1; neighbours 1 I at 1.80 Å, 1 Tb at 2.34 Å
O ×1; neighbours 1 I at 1.81 Å, 1 Tb at 2.40 Å
O ×1; neighbours 1 I at 1.80 Å, 1 Tb at 2.49 Å
O ×1; neighbours 1 I at 1.81 Å, 1 Tb at 2.43 Å
O ×1; neighbours 1 I at 1.83 Å, 1 Tb at 2.40 Å
Volume 207.2 Å³ per formula unit, formation energy -1293 kJ/mol

---

### TcI6O2
Space group Pc (No. 7), 18 atoms in the conventional cell
Cell: a = 7.126 Å, b = 9.035 Å, c = 10.975 Å, β = 124.34 °
Tc ×2; neighbours 6 I at 2.61–2.76 Å
I ×2; neighbours 1 Tc at 2.70 Å
I ×2; neighbours 1 Tc at 2.65 Å
I ×2; neighbours 1 Tc at 2.61 Å
I ×2; neighbours 1 Tc at 2.76 Å, 1 I at 3.00 Å
I ×2; neighbours 2 O at 1.80–1.95 Å, 1 Tc at 2.71 Å
I ×2; neighbours 1 O at 2.06 Å, 1 Tc at 2.71 Å, 1 I at 3.00 Å
O ×2; neighbours 1 I at 1.80 Å
O ×2; neighbours 2 I at 1.95–2.06 Å
Volume 291.7 Å³ per formula unit, formation energy 66 kJ/mol

---

### TcI6O2
Space group P1 (No. 1), 18 atoms in the conventional cell
Cell: a = 7.315 Å, b = 8.749 Å, c = 8.956 Å, α = 82.19 °, β = 85.03 °, γ = 89.10 °
Tc ×1; neighbours 5 I at 2.51–2.72 Å
Tc ×1; neighbours 6 I at 2.62–2.76 Å
I ×1; neighbours 1 Tc at 2.71 Å, 1 I at 3.26 Å
I ×1; neighbours 1 Tc at 2.75 Å, 1 I at 3.18 Å
I ×1; neighbours 1 Tc at 2.72 Å, 1 I at 3.10 Å
I ×1; neighbours 1 Tc at 2.64 Å
I ×1; neighbours 1 O at 1.96 Å
I ×1; neighbours 2 O at 1.82–2.10 Å, 1 Tc at 2.51 Å
I ×1; neighbours 1 O at 2.05 Å, 1 Tc at 2.70 Å, 2 I at 3.04–3.30 Å
I ×1; neighbours 1 O at 2.00 Å, 1 Tc at 2.68 Å, 1 I at 3.18 Å
I ×1; neighbours 1 O at 2.01 Å, 1 Tc at 2.69 Å, 2 I at 3.26–3.30 Å
I ×1; neighbours 1 O at 2.03 Å, 1 Tc at 2.71 Å, 1 I at 3.10 Å
I ×1; neighbours 1 Tc at 2.76 Å, 1 I at 3.04 Å
I ×1; neighbours 1 Tc at 2.62 Å
O ×1; neighbours 1 I at 1.82 Å
O ×1; neighbours 2 I at 2.01–2.05 Å
O ×1; neighbours 2 I at 2.00–2.03 Å
O ×1; neighbours 2 I at 1.96–2.10 Å
Volume 282.9 Å³ per formula unit, formation energy 69 kJ/mol